## Relaxed crystal structure (computed, machine-learned potential, ±0.03 eV/atom)

### Pd2P2O7
Space group C2/c (No. 15), 44 atoms in the conventional cell
Cell: a = 13.112 Å, b = 5.171 Å, c = 8.069 Å, β = 97.23 °
P ×8 at 0.6092 0.8817 0.2667; neighbours 4 O at 1.49–1.60 Å
Pd ×4 at 0.7500 0.7500 0.0000; neighbours 4 O at 1.99–2.05 Å
Pd ×4 at 0.5000 0.5000 0.5000; neighbours 4 O at 1.98–2.03 Å
O ×4 at 0.5000 0.0243 0.2500; neighbours 2 P at 1.60 Å
O ×8 at 0.6901 0.0867 0.2868; neighbours 1 P at 1.49 Å, 1 Pd at 1.99 Å
O ×8 at 0.6116 0.3112 0.9067; neighbours 1 P at 1.50 Å, 1 Pd at 1.98 Å
O ×8 at 0.8887 0.7463 0.9082; neighbours 1 P at 1.56 Å, 2 Pd at 2.03–2.05 Å
Volume 135.7 Å³ per formula unit, formation energy -1.741 eV/atom

---

## Relaxed crystal structures (±0.03 eV per atom)

### ZnPrPO
Space group R-3m (No. 166), 24 atoms in the conventional cell
Cell: a = 3.974 Å, c = 30.910 Å
Pr ×6 at 0.0000 0.0000 0.3815; neighbours 4 O at 2.36 Å, 3 P at 3.06 Å, 3 Zn at 3.58 Å
Zn ×6 at 0.3333 0.6667 0.4706; neighbours 4 P at 2.41–2.54 Å, 3 Zn at 2.93 Å, 3 Pr at 3.58 Å
P ×6 at 0.3333 0.6667 0.5529; neighbours 4 Zn at 2.41–2.54 Å, 3 Pr at 3.06 Å
O ×6 at 0.6667 0.3333 0.6384; neighbours 4 Pr at 2.36 Å
Volume 70.5 Å³ per formula unit, formation energy −8.27 eV per formula unit

### Rb5P4O16
Space group P2_1/c (No. 14), 100 atoms in the conventional cell
Cell: a = 5.731 Å, b = 25.047 Å, c = 12.442 Å, β = 115.84 °
Rb ×4 at 0.8789 0.9079 0.1334; neighbours 12 O at 2.86–3.74 Å
Rb ×4 at 0.5767 0.9040 0.3516; neighbours 9 O at 2.75–3.23 Å
Rb ×4 at 0.4856 0.5803 0.2310; neighbours 11 O at 2.81–3.38 Å
Rb ×4 at 0.3713 0.7881 0.1371; neighbours 11 O at 2.74–3.75 Å
Rb ×4 at 0.9405 0.6782 0.1937; neighbours 8 O at 2.78–3.50 Å
P ×4 at 0.7037 0.7098 0.4378; neighbours 4 O at 1.49–1.68 Å
P ×4 at 0.8721 0.5079 0.1188; neighbours 4 O at 1.51–1.54 Å
P ×4 at 0.1661 0.8250 0.4259; neighbours 4 O at 1.49–1.67 Å
P ×4 at 0.2159 0.9441 0.9631; neighbours 4 O at 1.47–1.66 Å
O ×4 at 0.7834 0.7721 0.0634; neighbours 1 P at 1.49 Å, 4 Rb at 2.78–3.49 Å
O ×4 at 0.7469 0.6523 0.4190; neighbours 1 P at 1.50 Å, 4 Rb at 2.81–3.73 Å
O ×4 at 0.4241 0.7253 0.3480; neighbours 1 P at 1.55 Å, 3 Rb at 2.85–3.75 Å
O ×4 at 0.0938 0.2631 0.6116; neighbours 1 O at 1.47 Å, 1 P at 1.68 Å, 3 Rb at 2.91–3.53 Å
O ×4 at 0.2314 0.9879 0.2950; neighbours 1 P at 1.52 Å, 3 Rb at 2.76–2.93 Å
O ×4 at 0.1532 0.0102 0.6939; neighbours 1 P at 1.54 Å, 3 Rb at 2.85–3.03 Å
O ×4 at 0.7423 0.4838 0.9927; neighbours 1 P at 1.54 Å, 2 Rb at 2.98–3.23 Å
O ×4 at 0.8347 0.5667 0.0878; neighbours 1 P at 1.51 Å, 4 Rb at 2.75–3.38 Å
O ×4 at 0.8768 0.7953 0.3759; neighbours 1 O at 1.47 Å, 1 P at 1.67 Å, 2 Rb at 3.12–3.16 Å
O ×4 at 0.6978 0.1946 0.6515; neighbours 1 P at 1.56 Å, 3 Rb at 2.86–3.74 Å
O ×4 at 0.3106 0.6848 0.0568; neighbours 1 P at 1.49 Å, 4 Rb at 2.74–3.26 Å
O ×4 at 0.0767 0.6195 0.8826; neighbours 1 P at 1.50 Å, 3 Rb at 2.78–3.11 Å
O ×4 at 0.4239 0.5153 0.4452; neighbours 1 O at 1.47 Å, 1 P at 1.65 Å, 3 Rb at 3.12–3.27 Å
O ×4 at 0.0305 0.4833 0.5535; neighbours 1 O at 1.48 Å, 1 P at 1.66 Å, 3 Rb at 3.15–3.31 Å
O ×4 at 0.1144 0.5858 0.3502; neighbours 1 P at 1.47 Å, 3 Rb at 2.91–3.25 Å
O ×4 at 0.3331 0.9196 0.0833; neighbours 1 P at 1.48 Å, 4 Rb at 2.93–3.35 Å
Volume 401.8 Å³ per formula unit, formation energy −48.12 eV per formula unit

### RbPO4
Space group I4_1/amd (No. 141), 24 atoms in the conventional cell, origin choice 2
Cell: a = 7.713 Å, c = 7.650 Å
Rb ×4 at 0.0000 0.2500 0.3750; neighbours 8 O at 2.87–3.01 Å
P ×4 at 0.5000 0.7500 0.3750; neighbours 4 O at 1.53 Å
O ×16 at 0.5000 0.8958 0.2402; neighbours 1 P at 1.53 Å, 2 Rb at 2.87–3.01 Å
Volume 113.8 Å³ per formula unit, formation energy −10.02 eV per formula unit